Relaxed crystal structures (calculated, ±0.7 kcal/mol per atom)

### Ba2YOsO6
Space group Fm-3m (No. 225), 40 atoms in the conventional cell
Cell: a = 8.332 Å
Ba ×8 at 0.2500 0.2500 0.7500; neighbours 12 O at 2.95 Å
Y ×4 at 0.5000 0.0000 0.0000; neighbours 6 O at 2.21 Å
Os ×4 at 0.5000 0.0000 0.5000; neighbours 6 O at 1.96 Å
O ×24 at 0.0000 0.0000 0.7647; neighbours 1 Os at 1.96 Å, 1 Y at 2.21 Å, 4 Ba at 2.95 Å
Volume 144.6 Å³ per formula unit, formation energy -645 kcal/mol
Same arrangement of atoms: Cs2HgYI6, Sr2TmReO6, Ba2TbTaO6, Rb2AgGaBr6

---

### Mg6CoHfO8
Space group P4/mmm (No. 123), 16 atoms in the conventional cell
Cell: a = 4.278 Å, c = 8.667 Å
Hf ×1 at 0.0000 0.0000 0.5000; neighbours 6 O at 2.07–2.14 Å
Mg ×1 at 0.5000 0.5000 0.0000; neighbours 6 O at 2.14–2.17 Å
Mg ×1 at 0.5000 0.5000 0.5000; neighbours 6 O at 2.14–2.16 Å
Mg ×4 at 0.5000 0.0000 0.7701; neighbours 6 O at 1.99–2.34 Å
Co ×1 at 0.0000 0.0000 0.0000; neighbours 6 O at 2.14–2.27 Å
O ×2 at 0.0000 0.0000 0.7385; neighbours 1 Hf at 2.07 Å, 4 Mg at 2.16 Å, 1 Co at 2.27 Å
O ×2 at 0.5000 0.5000 0.7493; neighbours 6 Mg at 2.15–2.17 Å
O ×2 at 0.5000 0.0000 0.0000; neighbours 4 Mg at 1.99–2.14 Å, 2 Co at 2.14 Å
O ×2 at 0.5000 0.0000 0.5000; neighbours 4 Mg at 2.14–2.34 Å, 2 Hf at 2.14 Å
Volume 158.6 Å³ per formula unit, formation energy -990 kcal/mol
Same arrangement of atoms: NaMg6CoO8, Mg6CrVO8, SrMg6CdO8, Mg6ZnVO8

* * *

Relaxed crystal structures (±1.2 kcal/mol per atom)

### Ta11Co104B30
Space group I4/m (No. 87), 290 atoms in the conventional cell
Cell: a = 16.575 Å, c = 10.481 Å
Ta ×4 at 0.0000 0.5000 0.7500; neighbours 16 Co at 2.43–2.88 Å
Ta ×16 at 0.9001 0.1998 0.2497; neighbours 16 Co at 2.43–2.89 Å
Ta ×2 at 0.0000 0.0000 0.0000; neighbours 12 Co at 2.58 Å, 6 B at 2.83 Å
Co ×8 at 0.6392 0.5696 0.5000; neighbours 2 B at 2.08 Å, 9 Co at 2.35–2.59 Å, 3 Ta at 2.58–2.85 Å
Co ×8 at 0.0362 0.7679 0.5000; neighbours 2 B at 2.09 Å, 10 Co at 2.37–2.61 Å, 2 Ta at 2.88 Å
Co ×8 at 0.9359 0.4680 0.0000; neighbours 2 B at 2.09 Å, 10 Co at 2.37–2.61 Å, 2 Ta at 2.88 Å
Co ×8 at 0.8358 0.1680 0.5000; neighbours 2 B at 2.09 Å, 10 Co at 2.37–2.61 Å, 2 Ta at 2.88 Å
Co ×8 at 0.2341 0.3671 0.5000; neighbours 2 B at 2.09 Å, 10 Co at 2.35–2.63 Å, 2 Ta at 2.89 Å
Co ×16 at 0.9021 0.3662 0.8299; neighbours 2 B at 2.09 Å, 10 Co at 2.37–2.61 Å, 2 Ta at 2.87 Å
Co ×16 at 0.3004 0.5664 0.8324; neighbours 2 B at 2.09 Å, 10 Co at 2.35–2.63 Å, 2 Ta at 2.89 Å
Co ×16 at 0.2020 0.2661 0.3300; neighbours 2 B at 2.09 Å, 10 Co at 2.37–2.61 Å, 2 Ta at 2.88 Å
Co ×16 at 0.6044 0.4652 0.3260; neighbours 2 B at 2.08 Å, 9 Co at 2.35–2.59 Å, 3 Ta at 2.58–2.85 Å
Co ×16 at 0.0020 0.6658 0.3301; neighbours 2 B at 2.09 Å, 10 Co at 2.37–2.61 Å, 2 Ta at 2.87 Å
Co ×16 at 0.7070 0.3535 0.6163; neighbours 3 B at 2.07–2.10 Å, 1 Ta at 2.43 Å, 12 Co at 2.44–3.45 Å
Co ×16 at 0.1069 0.5534 0.6163; neighbours 3 B at 2.07 Å, 1 Ta at 2.43 Å, 12 Co at 2.44–3.45 Å
Co ×16 at 0.0069 0.2535 0.1163; neighbours 3 B at 2.07–2.10 Å, 1 Ta at 2.43 Å, 12 Co at 2.44–3.45 Å
Co ×16 at 0.4070 0.4534 0.1162; neighbours 3 B at 2.07–2.10 Å, 1 Ta at 2.43 Å, 12 Co at 2.44–3.45 Å
Co ×16 at 0.8069 0.6535 0.1164; neighbours 3 B at 2.07 Å, 1 Ta at 2.43 Å, 12 Co at 2.44–3.45 Å
Co ×8 at 0.9003 0.6995 0.5000; neighbours 12 Co at 2.48–2.53 Å
B ×16 at 0.8003 0.3999 0.7255; neighbours 8 Co at 2.07–2.09 Å
B ×4 at 0.0000 0.0000 0.7302; neighbours 8 Co at 2.08–2.10 Å, 1 Ta at 2.83 Å
B ×8 at 0.7552 0.2647 0.5000; neighbours 8 Co at 2.07–2.09 Å
B ×8 at 0.1546 0.4648 0.5000; neighbours 8 Co at 2.07–2.09 Å
B ×8 at 0.0539 0.1619 0.0000; neighbours 8 Co at 2.08–2.10 Å, 1 Ta at 2.83 Å
B ×8 at 0.9550 0.8647 0.5000; neighbours 8 Co at 2.07–2.10 Å
B ×8 at 0.8549 0.5647 0.0000; neighbours 8 Co at 2.07–2.09 Å
Volume 1439.7 Å³ per formula unit, formation energy -877 kcal/mol

### CaFe2S5
Space group Pmmn (No. 59), 16 atoms in the conventional cell, origin choice 2
Cell: a = 3.944 Å, b = 13.619 Å, c = 6.686 Å
Ca ×2 at 0.2500 0.7500 0.9355; neighbours 8 S at 2.74–3.19 Å
Fe ×4 at 0.7500 0.5963 0.5123; neighbours 5 S at 2.29–2.39 Å
S ×2 at 0.2500 0.2500 0.3490; neighbours 2 Fe at 2.29 Å, 2 Ca at 2.74 Å
S ×4 at 0.2500 0.5504 0.6849; neighbours 3 Fe at 2.37–2.39 Å, 1 Ca at 3.19 Å
S ×4 at 0.7500 0.8276 0.1920; neighbours 1 S at 2.11 Å, 1 Fe at 2.38 Å, 2 Ca at 2.82 Å
Volume 179.6 Å³ per formula unit, formation energy -142 kcal/mol

### Ho4C5
Space group Pbam (No. 55), 18 atoms in the conventional cell
Cell: a = 6.485 Å, b = 11.799 Å, c = 3.607 Å
Ho ×4 at 0.2535 0.0421 0.0000; neighbours 5 C at 2.37–2.62 Å, 10 Ho at 3.35–3.70 Å
Ho ×4 at 0.1085 0.3036 0.5000; neighbours 9 C at 2.42–2.84 Å, 10 Ho at 3.45–3.70 Å
C ×2 at 0.5000 0.0000 0.5000; neighbours 6 Ho at 2.42–2.46 Å
C ×4 at 0.3594 0.2346 0.0000; neighbours 1 C at 1.33 Å, 5 Ho at 2.37–2.56 Å
C ×4 at 0.4053 0.3446 0.0000; neighbours 1 C at 1.33 Å, 6 Ho at 2.55–2.84 Å
Volume 138.0 Å³ per formula unit, formation energy -97 kcal/mol